# Relaxed crystal structures (calculated, machine-learned potential, ±0.03 eV per atom)

### Cu3TaSe2S2
Space group Cmm2 (No. 35), 16 atoms in the conventional cell
Cell: a = 7.746 Å, b = 7.976 Å, c = 5.552 Å
Ta ×2 at 0.0000 0.0000 0.0004
Cu ×4 at 0.7500 0.7500 0.9907
Cu ×2 at 0.5000 0.5000 0.5028
Se ×4 at 0.7415 0.0000 0.2504
S ×4 at 0.5000 0.7348 0.7573
Volume 171.5 Å³ per formula unit, formation energy -5.35 eV per formula unit

### Cu3TaSe3S
Space group R3m (No. 160), 24 atoms in the conventional cell
Cell: a = 7.855 Å, c = 9.843 Å
Ta ×3 at 0.0000 0.0000 0.0001
Cu ×9 at 0.6707 0.8353 0.8309
Se ×9 at 0.8362 0.1638 0.4139
S ×3 at 0.0000 0.0000 0.7656
Volume 175.3 Å³ per formula unit, formation energy -5.15 eV per formula unit

### Cu3TaTeSe2S
Space group Cm (No. 8), 16 atoms in the conventional cell
Cell: a = 7.975 Å, b = 8.033 Å, c = 5.678 Å, β = 92.48 °
Ta ×2 at 0.9987 0.0000 0.9983
Cu ×2 at 0.9911 0.0000 0.4975
Cu ×4 at 0.7459 0.7559 0.0005
Te ×2 at 0.2721 0.0000 0.2783
Se ×4 at 0.4907 0.7475 0.7504
S ×2 at 0.7650 0.0000 0.2242
Volume 181.7 Å³ per formula unit, formation energy -4.62 eV per formula unit

### Cu2SiS3
Space group Cc (No. 9), 24 atoms in the conventional cell
Cell: a = 6.304 Å, b = 11.175 Å, c = 6.255 Å, β = 107.71 °
Cu ×4 at 0.5017 0.7449 0.9977
Cu ×4 at 0.5020 0.9103 0.5005
Si ×4 at 0.0258 0.9160 0.0207
S ×4 at 0.8845 0.7644 0.1155
S ×4 at 0.8918 0.9265 0.6484
S ×4 at 0.3720 0.9166 0.1144
Volume 104.9 Å³ per formula unit, formation energy -3.69 eV per formula unit

### Cu2SiS3
Space group Cmc2_1 (No. 36), 24 atoms in the conventional cell
Cell: a = 10.930 Å, b = 6.388 Å, c = 6.028 Å
Cu ×8 at 0.6601 0.8379 0.0188
Si ×4 at 0.5000 0.3312 0.9891
S ×8 at 0.6605 0.8207 0.3967
S ×4 at 0.5000 0.6505 0.8589
Volume 105.2 Å³ per formula unit, formation energy -3.69 eV per formula unit

### CuTb3SiS7
Space group P6_3 (No. 173), 24 atoms in the conventional cell
Cell: a = 9.870 Å, c = 5.618 Å
Tb ×6 at 0.6428 0.7692 0.7460
Cu ×2 at 0.0000 0.0000 0.7119
Si ×2 at 0.6667 0.3333 0.8338
S ×2 at 0.3333 0.6667 0.9619
S ×6 at 0.4149 0.5221 0.4824
S ×6 at 0.7415 0.8332 0.2284
Volume 237.0 Å³ per formula unit, formation energy -21.65 eV per formula unit

### ZnCu2SiS4
Space group Pmn2_1 (No. 31), 16 atoms in the conventional cell
Cell: a = 7.301 Å, b = 6.441 Å, c = 6.121 Å
Zn ×2 at 0.0000 0.6504 0.3451
Cu ×4 at 0.7472 0.1726 0.3338
Si ×2 at 0.5000 0.6711 0.3452
S ×2 at 0.5000 0.3605 0.4618
S ×4 at 0.7362 0.8333 0.4606
S ×2 at 0.0000 0.3205 0.4971
Volume 143.9 Å³ per formula unit, formation energy -5.98 eV per formula unit

### CuSmS2
Space group P2_1/c (No. 14), 16 atoms in the conventional cell
Cell: a = 6.434 Å, b = 7.064 Å, c = 6.736 Å, β = 98.33 °
Sm ×4 at 0.6941 0.0507 0.3030
Cu ×4 at 0.0846 0.3415 0.5574
S ×4 at 0.4221 0.2724 0.4996
S ×4 at 0.0912 0.8865 0.2813
Volume 75.7 Å³ per formula unit, formation energy -6.60 eV per formula unit